## Crystal structure (calculated, ±5 kJ/mol per atom)

### Mo2HO6
Space group Pm (No. 6), 9 atoms in the conventional cell
Cell: a = 3.755 Å, b = 3.727 Å, c = 7.924 Å, β = 103.28 °
Mo ×1 at 0.0880 0.5000 0.1785
Mo ×1 at 0.9071 0.0000 0.8166
H ×1 at 0.0010 0.5000 0.4723
O ×1 at 0.9509 0.5000 0.8947
O ×1 at 0.0602 0.0000 0.1217
O ×1 at 0.5892 0.5000 0.1807
O ×1 at 0.4273 0.0000 0.8482
O ×1 at 0.2106 0.5000 0.4197
O ×1 at 0.8095 0.0000 0.5993
Volume 107.9 Å³ per formula unit, formation energy -1518 kJ/mol